# Crystal structures of Mn8Si6ClO24 (computed, ±30 kJ/mol)

a) P-1, 512.2 Å³ per formula unit, energy above the lowest 0.0 kJ/mol; a = 7.771 Å, b = 12.431 Å, c = 12.603 Å, α = 60.8 °, β = 88.6 °, γ = 75.9 °
   Mn: 4 to 6 O at 1.80–2.54 Å, 0 to 2 Cl at 2.35–2.83 Å, 0 to 1 Mn at 2.78 Å
   Si: 4 O at 1.59–1.65 Å
   Cl: 3 Mn at 2.35–2.83 Å
   O: 0 to 2 Si at 1.59–1.65 Å, 0 to 3 Mn at 1.80–2.54 Å

b) P-3m1, 506.9 Å³ per formula unit, energy above the lowest 77.0 kJ/mol; a = 12.547 Å, c = 7.437 Å
   Mn: 5 to 6 O at 1.84–2.56 Å, 0 to 1 Cl at 2.56 Å
   Si: 4 O at 1.59–1.63 Å
   Cl: 3 Mn at 2.56 Å
   O: 0 to 2 Si at 1.59–1.63 Å, 0 to 3 Mn at 1.84–2.56 Å

---

# Crystal structures of Mn8Si6O25

A) P-1, 499.2 Å³ per formula unit, energy above the lowest 6.7 kJ/mol
   Mn: 5 to 6 O at 1.83–2.68 Å
   Si: 4 O at 1.58–1.65 Å
   O: 0 to 2 Si at 1.58–1.65 Å, 0 to 3 Mn at 1.83–2.68 Å

B) P-1, 492.8 Å³ per formula unit, energy above the lowest 0.0 kJ/mol
   Mn: 6 to 8 O at 1.83–2.62 Å
   Si: 4 O at 1.59–1.64 Å
   O: 0 to 2 Si at 1.59–1.64 Å, 0 to 3 Mn at 1.83–2.62 Å